LiRPO4 in Pnma (No. 62): R = Ti, V, Cr, Mn, Fe and Ni (computed, machine-learned potential, ±0.03 eV per atom)

compound,a (Å),b (Å),c (Å),volume per formula unit (Å³),formation energy (eV per formula unit)
LiTiPO4,10.608,6.038,4.670,74.8,-18.30
LiVPO4,10.290,5.968,4.676,71.8,-17.92
LiCrPO4,10.045,6.223,4.688,73.3,-17.22
LiMnPO4,10.387,6.065,4.706,74.1,-18.15
LiFePO4,10.241,5.968,4.659,71.2,-16.68
LiNiPO4,9.983,5.819,4.651,67.5,-16.13

* * *

LiQ3P3O11 in P2_1/c (No. 14): Q = Mn, Fe, Co and Ni (±3 kJ/mol per atom)

compound: LiMn3P3O11, LiFe3P3O11, LiCo3P3O11, LiNi3P3O11
a (Å): 9.869, 9.672, 9.649, 9.567
b (Å): 9.839, 9.665, 9.523, 9.370
c (Å): 10.376, 10.240, 10.101, 9.935
β (°): 120.8, 120.0, 119.9, 119.6
volume per formula unit (Å³): 216.3, 207.3, 201.2, 193.7
formation energy (kJ/mol): −4329, −3895, −3788, −3767

* * *

LiLP2O8 in P2_12_12_1 (No. 19): L = Cr, Mo and W (±0.7 kcal/mol per atom)

compound: LiCrP2O8, LiMoP2O8, LiWP2O8
a (Å): 5.005, 5.129, 5.114
b (Å): 9.945, 10.315, 10.428
c (Å): 10.836, 11.162, 11.190
volume per formula unit (Å³): 134.8, 147.6, 149.2
L–O distance (Å): 1.56, 1.66, 1.69
formation energy from the elements (kcal/mol): -633, -656, -659

* * *

LiMPO5 in Pnma (No. 62): M = V, Cr, Mn and Fe (±0.03 eV/atom)

LiVPO5: a 7.392 Å; b 6.273 Å; c 7.146 Å; volume per formula unit 82.8 Å³; M–O distance 1.63 Å; energy of formation −2.619 eV/atom. LiCrPO5: a 7.102 Å; b 6.156 Å; c 7.302 Å; volume per formula unit 79.8 Å³; M–O distance 1.69 Å; energy of formation −2.372 eV/atom. LiMnPO5: a 6.966 Å; b 6.188 Å; c 7.252 Å; volume per formula unit 78.2 Å³; M–O distance 1.78 Å; energy of formation −2.275 eV/atom. LiFePO5: a 6.957 Å; b 6.217 Å; c 7.395 Å; volume per formula unit 80.0 Å³; M–O distance 1.72 Å; energy of formation −2.065 eV/atom.

* * *

Li2MP2O7 in P2_1 (No. 4): M = V, Mn, Fe, Co and Ni

Li2VP2O7: a 4.998 Å; b 8.308 Å; c 7.031 Å; β 109.5 °; volume per formula unit 137.6 Å³; formation energy -2.571 eV/atom. Li2MnP2O7: a 5.011 Å; b 8.364 Å; c 7.161 Å; β 110.0 °; volume per formula unit 141.0 Å³; formation energy -2.583 eV/atom. Li2FeP2O7: a 5.007 Å; b 8.220 Å; c 7.031 Å; β 109.7 °; volume per formula unit 136.2 Å³; formation energy -2.458 eV/atom. Li2CoP2O7: a 4.936 Å; b 8.195 Å; c 7.071 Å; β 109.6 °; volume per formula unit 134.8 Å³; formation energy -2.426 eV/atom. Li2NiP2O7: a 4.906 Å; b 8.099 Å; c 7.028 Å; β 109.2 °; volume per formula unit 131.9 Å³; formation energy -2.417 eV/atom.

* * *

Li3Q2P3O12 in C2/m (No. 12): Q = Ti, Cr, Mn and Fe (±0.7 kcal/mol per atom)

compound: Li3Ti2P3O12, Li3Cr2P3O12, Li3Mn2P3O12, Li3Fe2P3O12
a (Å): 8.109, 7.966, 7.849, 7.991
b (Å): 5.379, 5.249, 5.348, 5.299
c (Å): 18.466, 18.333, 18.697, 18.531
β (°): 90.2, 90.5, 90.2, 90.4
energy of formation (kcal/mol): -1286, -1181, -1141, -1107

* * *

Li3L2P3O12 in C2/c (No. 15): L = V, Cr, Fe and Ni (±0.03 eV/atom)

compound,a (Å),b (Å),c (Å),β (°),L–O distance (Å),formation energy (eV/atom)
Li3V2P3O12,11.477,12.325,6.283,114.0,1.93,-2.615
Li3Cr2P3O12,11.497,12.102,6.257,114.0,1.94,-2.555
Li3Fe2P3O12,11.469,12.338,6.318,114.7,1.93,-2.394
Li3Ni2P3O12,11.116,12.412,6.043,113.2,1.86,-2.156

* * *

Li3RP2O8 in P2_1/c (No. 14): R = Ti, V, Cr and Fe (±0.03 eV per atom)

compound,a (Å),b (Å),c (Å),β (°),energy of formation (eV per formula unit)
Li3TiP2O8,4.927,17.781,7.709,126.6,-38.53
Li3VP2O8,4.842,17.658,7.700,126.0,-36.99
Li3CrP2O8,4.832,17.442,7.665,125.8,-36.37
Li3FeP2O8,4.851,17.580,7.700,125.9,-34.70